Crystal structure (computed, machine-learned potential, ±3 kJ/mol per atom)

### CdI2O7
Space group P-1 (No. 2), 20 atoms in the conventional cell
Cell: a = 6.644 Å, b = 6.898 Å, c = 8.203 Å, α = 68.11 °, β = 83.03 °, γ = 62.10 °
Cd ×2 at 0.2844 0.3061 0.4107; neighbours 5 O at 2.24–2.32 Å
I ×2 at 0.1813 0.3370 0.8588; neighbours 3 O at 1.78–1.83 Å
I ×2 at 0.1770 0.8680 0.3540; neighbours 3 O at 1.80–1.83 Å
O ×2 at 0.8795 0.5333 0.8664; neighbours 1 I at 1.83 Å, 1 Cd at 2.27 Å
O ×2 at 0.2311 0.0571 0.0192; neighbours 1 I at 1.78 Å
O ×2 at 0.1212 0.2895 0.6684; neighbours 1 I at 1.83 Å, 1 Cd at 2.24 Å
O ×2 at 0.0990 0.7509 0.5770; neighbours 1 I at 1.82 Å
O ×2 at 0.3821 0.5990 0.3247; neighbours 1 I at 1.80 Å, 1 Cd at 2.25 Å
O ×2 at 0.3850 0.9428 0.4068; neighbours 1 I at 1.83 Å, 2 Cd at 2.28–2.32 Å
O ×2 at 0.6301 0.2625 0.1767
Volume 153.8 Å³ per formula unit, formation energy -285 kJ/mol